Crystal structures (computed, ±3 kJ/mol per atom)

Na3MgGe3P5SO24
Space group P1 (No. 1), 111 atoms in the conventional cell
Cell: a = 8.268 Å, b = 8.304 Å, c = 21.388 Å, α = 89.78 °, β = 89.75 °, γ = 60.25 °
Na: neighbours 6 to 8 O at 2.17–2.81 Å
Mg: neighbours 6 O at 1.94–2.13 Å
Ge: neighbours 6 O at 1.79–2.10 Å
P: neighbours 4 O at 1.46–1.58 Å
S: neighbours 4 O at 1.43–1.51 Å
O: neighbours 0 to 1 P at 1.46–1.58 Å, 0 to 1 Mg at 1.94–2.13 Å, 0 to 2 Na at 2.17–2.81 Å, 0 to 1 S at 1.43–1.51 Å, 0 to 1 Ge at 1.79–2.10 Å
Volume 425.0 Å³ per formula unit, formation energy -8324 kJ/mol

---

Na3Mg3GePS5O24
Space group P1 (No. 1), 111 atoms in the conventional cell
Cell: a = 8.452 Å, b = 8.471 Å, c = 21.720 Å, α = 89.61 °, β = 89.75 °, γ = 60.10 °
Na: neighbours 6 to 9 O at 2.24–3.05 Å
Mg: neighbours 6 O at 1.89–2.21 Å
Ge: neighbours 6 O at 1.77–1.95 Å
P: neighbours 4 O at 1.49–1.60 Å
S: neighbours 4 O at 1.43–1.53 Å
O: neighbours 0 to 1 S at 1.43–1.53 Å, 0 to 1 Mg at 1.89–2.21 Å, 0 to 2 Na at 2.24–3.05 Å, 0 to 1 P at 1.49–1.60 Å, 0 to 1 Ge at 1.77–1.95 Å
Volume 449.4 Å³ per formula unit, formation energy -7627 kJ/mol

---

Na3Mg2Ge2P3S3O24
Space group P1 (No. 1), 111 atoms in the conventional cell
Cell: a = 8.296 Å, b = 8.307 Å, c = 21.466 Å, α = 90.58 °, β = 90.09 °, γ = 119.78 °
Na: neighbours 6 to 8 O at 2.18–3.04 Å
Mg: neighbours 6 O at 1.93–2.22 Å
Ge: neighbours 6 O at 1.79–2.06 Å
P: neighbours 4 O at 1.48–1.57 Å
S: neighbours 4 O at 1.43–1.50 Å
O: neighbours 0 to 1 P at 1.48–1.57 Å, 0 to 1 Mg at 1.93–2.22 Å, 0 to 3 Na at 2.18–3.04 Å, 0 to 1 Ge at 1.79–2.06 Å, 0 to 1 S at 1.43–1.50 Å
Volume 428.0 Å³ per formula unit, formation energy -7974 kJ/mol

---

NaMgGe3P3S3O24
Space group P1 (No. 1), 105 atoms in the conventional cell
Cell: a = 8.083 Å, b = 8.103 Å, c = 21.156 Å, α = 89.83 °, β = 89.80 °, γ = 60.16 °
Na: neighbours 6 to 7 O at 2.24–3.01 Å
Mg: neighbours 6 O at 1.94–2.14 Å
Ge: neighbours 6 O at 1.78–1.99 Å
P: neighbours 4 O at 1.48–1.56 Å
S: neighbours 4 O at 1.43–1.50 Å
O: neighbours 0 to 1 S at 1.43–1.50 Å, 0 to 1 Ge at 1.78–1.99 Å, 0 to 1 P at 1.48–1.56 Å, 0 to 1 Mg at 1.94–2.14 Å, 0 to 1 Na at 2.24–3.01 Å
Volume 400.6 Å³ per formula unit, formation energy -6982 kJ/mol

---

Na5Mg3GeP3S3O24
Space group P1 (No. 1), 117 atoms in the conventional cell
Cell: a = 8.613 Å, b = 8.636 Å, c = 21.454 Å, α = 90.05 °, β = 90.18 °, γ = 119.89 °
Na: neighbours 6 to 8 O at 2.24–3.04 Å
Mg: neighbours 6 O at 1.89–2.32 Å
Ge: neighbours 6 O at 1.79–2.07 Å
P: neighbours 4 O at 1.48–1.61 Å
S: neighbours 4 O at 1.43–1.51 Å
O: neighbours 0 to 1 S at 1.43–1.51 Å, 0 to 1 Mg at 1.89–2.32 Å, 0 to 3 Na at 2.24–3.04 Å, 0 to 1 P at 1.48–1.61 Å, 0 to 1 Ge at 1.79–2.07 Å
Volume 461.2 Å³ per formula unit, formation energy -8847 kJ/mol

---

Na6MgSi2Ge3P4O24
Space group P1 (No. 1), 40 atoms in the conventional cell
Cell: a = 8.557 Å, b = 8.560 Å, c = 8.597 Å, α = 90.14 °, β = 119.54 °, γ = 119.93 °
Na ×1 at 0.4976 0.4927 0.0039; neighbours 6 O at 2.34–2.46 Å
Na ×1 at 0.5051 0.9960 0.5109; neighbours 6 O at 2.34–2.50 Å
Na ×1 at 0.9817 0.5947 0.2411; neighbours 8 O at 2.28–2.86 Å
Na ×1 at 0.0088 0.3793 0.7633; neighbours 7 O at 2.23–2.63 Å
Na ×1 at 0.3937 0.1296 0.7697; neighbours 8 O at 2.20–3.01 Å
Na ×1 at 0.6412 0.8911 0.2289; neighbours 8 O at 2.25–2.69 Å
Mg ×1 at 0.7919 0.1469 0.9397; neighbours 6 O at 1.95–2.26 Å
Si ×1 at 0.6998 0.2491 0.2486; neighbours 4 O at 1.59–1.66 Å
Si ×1 at 0.2828 0.7412 0.7452; neighbours 4 O at 1.57–1.66 Å
Ge ×1 at 0.7929 0.6491 0.4395; neighbours 6 O at 1.78–1.97 Å
Ge ×1 at 0.2067 0.8481 0.0600; neighbours 6 O at 1.82–2.00 Å
Ge ×1 at 0.2031 0.3497 0.5589; neighbours 6 O at 1.82–1.99 Å
P ×1 at 0.0146 0.9658 0.2592; neighbours 4 O at 1.48–1.57 Å
P ×1 at 0.9950 0.0303 0.7381; neighbours 4 O at 1.49–1.56 Å
P ×1 at 0.2909 0.5366 0.2449; neighbours 4 O at 1.49–1.56 Å
P ×1 at 0.7105 0.4798 0.7526; neighbours 4 O at 1.51–1.55 Å
O ×1 at 0.6816 0.4227 0.2901; neighbours 1 Si at 1.63 Å, 1 Ge at 1.80 Å, 2 Na at 2.45–2.50 Å
O ×1 at 0.2911 0.7193 0.2475; neighbours 1 P at 1.56 Å, 1 Ge at 2.00 Å, 3 Na at 2.28–2.69 Å
O ×1 at 0.2833 0.5523 0.7229; neighbours 1 Si at 1.63 Å, 1 Ge at 1.82 Å, 2 Na at 2.27–2.46 Å
O ×1 at 0.7023 0.2996 0.7345; neighbours 1 P at 1.51 Å, 3 Na at 2.23–2.48 Å, 1 Mg at 2.26 Å
O ×1 at 0.1659 0.1268 0.4523; neighbours 1 P at 1.56 Å, 1 Ge at 1.92 Å, 1 Na at 2.44 Å
O ×1 at 0.8720 0.0075 0.1064; neighbours 1 P at 1.48 Å, 1 Mg at 1.95 Å, 1 Na at 2.47 Å
O ×1 at 0.8676 0.8860 0.5441; neighbours 1 P at 1.53 Å, 1 Ge at 1.86 Å, 1 Na at 2.45 Å
O ×1 at 0.1308 0.9790 0.8974; neighbours 1 P at 1.54 Å, 1 Ge at 1.86 Å, 1 Na at 2.73 Å
O ×1 at 0.5059 0.5950 0.2691; neighbours 1 P at 1.54 Å, 1 Ge at 1.92 Å, 2 Na at 2.31–2.40 Å
O ×1 at 0.4939 0.0497 0.2211; neighbours 1 Si at 1.63 Å, 1 Ge at 1.83 Å, 2 Na at 2.25–2.50 Å
O ×1 at 0.5072 0.4359 0.7423; neighbours 1 P at 1.54 Å, 1 Ge at 1.96 Å, 2 Na at 2.35 Å
O ×1 at 0.4807 0.9277 0.7646; neighbours 1 Si at 1.57 Å, 1 Mg at 1.98 Å, 2 Na at 2.20–2.34 Å
O ×1 at 0.2795 0.4861 0.4121; neighbours 1 P at 1.54 Å, 1 Ge at 1.86 Å, 1 Na at 2.86 Å
O ×1 at 0.7138 0.2600 0.0713; neighbours 1 Si at 1.59 Å, 1 Mg at 2.01 Å, 2 Na at 2.32–2.39 Å
O ×1 at 0.7170 0.5594 0.5981; neighbours 1 P at 1.51 Å, 1 Ge at 1.80 Å
O ×1 at 0.2638 0.7432 0.9276; neighbours 1 Si at 1.66 Å, 1 Ge at 1.82 Å, 2 Na at 2.53–2.57 Å
O ×1 at 0.1030 0.3796 0.0605; neighbours 1 P at 1.49 Å, 1 Mg at 2.03 Å, 1 Na at 2.27 Å
O ×1 at 0.9122 0.2589 0.4263; neighbours 1 Si at 1.66 Å, 1 Ge at 1.84 Å, 2 Na at 2.63 Å
O ×1 at 0.9134 0.6359 0.9477; neighbours 1 P at 1.55 Å, 1 Ge at 1.89 Å, 1 Na at 2.36 Å
O ×1 at 0.0635 0.7066 0.5623; neighbours 1 Si at 1.62 Å, 1 Ge at 1.78 Å, 2 Na at 2.54–3.01 Å
O ×1 at 0.8510 0.7694 0.2618; neighbours 1 P at 1.57 Å, 1 Ge at 1.97 Å, 3 Na at 2.32–2.43 Å
O ×1 at 0.1683 0.9403 0.2356; neighbours 1 P at 1.54 Å, 1 Ge at 1.94 Å, 2 Na at 2.46–2.58 Å
O ×1 at 0.1731 0.2227 0.7455; neighbours 1 P at 1.56 Å, 1 Ge at 1.99 Å, 3 Na at 2.31–2.43 Å
O ×1 at 0.8431 0.0562 0.7546; neighbours 1 P at 1.49 Å, 1 Mg at 2.09 Å, 2 Na at 2.36–2.38 Å
Volume 448.2 Å³ per formula unit, formation energy -9638 kJ/mol

---

Na4MgSiGeP2O12
Space group Cc (No. 9), 252 atoms in the conventional cell
Cell: a = 15.134 Å, b = 8.749 Å, c = 21.024 Å, β = 90.60 °
Na: neighbours 6 to 8 O at 2.21–3.00 Å
Mg: neighbours 6 O at 1.89–2.23 Å
Si: neighbours 4 O at 1.56–1.70 Å
Ge: neighbours 6 O at 1.81–2.06 Å
P: neighbours 4 O at 1.49–1.58 Å
O: neighbours 0 to 1 Si at 1.56–1.70 Å, 0 to 1 Mg at 1.89–2.23 Å, 1 to 3 Na at 2.21–3.00 Å, 0 to 1 P at 1.49–1.58 Å, 0 to 1 Ge at 1.81–2.06 Å
Volume 232.0 Å³ per formula unit, formation energy -5192 kJ/mol

---

Na8MgSi4Ge3P2O24
Space group P1 (No. 1), 126 atoms in the conventional cell
Cell: a = 8.681 Å, b = 8.694 Å, c = 21.140 Å, α = 89.88 °, β = 89.93 °, γ = 60.23 °
Na: neighbours 6 to 8 O at 2.26–3.03 Å
Mg: neighbours 6 O at 1.94–2.22 Å
Si: neighbours 4 O at 1.57–1.65 Å
Ge: neighbours 6 O at 1.79–2.12 Å
P: neighbours 4 O at 1.49–1.58 Å
O: neighbours 0 to 1 P at 1.49–1.58 Å, 0 to 1 Mg at 1.94–2.22 Å, 1 to 3 Na at 2.26–3.03 Å, 0 to 1 Ge at 1.79–2.12 Å, 0 to 1 Si at 1.57–1.65 Å
Volume 461.6 Å³ per formula unit, formation energy -10343 kJ/mol